Relaxed crystal structures (computed, machine-learned potential, ±6 kJ/mol per atom)

Sr4Ru3O10
Space group Cmce (No. 64), 68 atoms in the conventional cell
Cell: a = 28.573 Å, b = 5.478 Å, c = 5.478 Å
Sr ×8 at 0.7961 0.0000 0.0000; neighbours 9 O at 2.45–2.88 Å
Sr ×8 at 0.5698 0.5000 0.0000; neighbours 12 O at 2.53–3.06 Å
Ru ×8 at 0.6400 0.0000 0.0000; neighbours 6 O at 1.96–2.03 Å
Ru ×4 at 0.0000 0.0000 0.5000; neighbours 6 O at 1.97 Å
O ×8 at 0.5000 0.2001 0.7001; neighbours 2 Ru at 1.97 Å, 4 Sr at 2.53–3.06 Å
O ×16 at 0.6391 0.2846 0.7846; neighbours 2 Ru at 1.96 Å, 4 Sr at 2.49–2.96 Å
O ×8 at 0.7896 0.5000 0.0000; neighbours 1 Ru at 2.01 Å, 5 Sr at 2.45–2.75 Å
O ×8 at 0.9312 0.5000 0.0000; neighbours 2 Ru at 1.97–2.03 Å, 4 Sr at 2.74 Å
Volume 214.4 Å³ per formula unit, formation energy -3493 kJ/mol

Mg14CeMn
Space group P-6m2 (No. 187), 16 atoms in the conventional cell
Cell: a = 6.500 Å, c = 10.255 Å
Ce ×1 at 0.0000 0.0000 0.5000; neighbours 12 Mg at 3.25 Å
Mg ×3 at 0.9950 0.4975 0.0000; neighbours 10 Mg at 3.11–3.30 Å, 2 Mn at 3.25 Å
Mg ×3 at 0.0171 0.5085 0.5000; neighbours 10 Mg at 3.08–3.42 Å, 2 Ce at 3.25 Å
Mg ×6 at 0.1655 0.8345 0.2397; neighbours 1 Mn at 3.08 Å, 10 Mg at 3.11–3.27 Å, 1 Ce at 3.26 Å
Mg ×2 at 0.6667 0.3333 0.2626; neighbours 12 Mg at 3.13–3.27 Å
Mn ×1 at 0.0000 0.0000 0.0000; neighbours 12 Mg at 3.08–3.25 Å
Volume 375.2 Å³ per formula unit, formation energy 70 kJ/mol
Same arrangement of atoms: Mg14NbFe, Mg14WNi, KMg14Ti, KMg14Sn

PuH16C3N4O11
Space group C2/c (No. 15), 140 atoms in the conventional cell
Cell: a = 10.498 Å, b = 9.382 Å, c = 12.661 Å, β = 96.47 °
Pu ×4 at 0.0000 0.1882 0.2500; neighbours 8 O at 1.77–2.43 Å
H ×8 at 0.8936 0.7571 0.1640; neighbours 1 N at 1.02 Å
H ×8 at 0.9213 0.6436 0.3917; neighbours 1 N at 1.03 Å
H ×8 at 0.1246 0.2201 0.5340; neighbours 1 N at 1.04 Å
H ×8 at 0.0367 0.3523 0.4757; neighbours 1 N at 1.02 Å
H ×8 at 0.3402 0.4008 0.0901; neighbours 1 N at 1.03 Å
H ×8 at 0.3282 0.3891 0.2208; neighbours 1 N at 1.03 Å
H ×8 at 0.2360 0.2840 0.1326; neighbours 1 N at 1.03 Å
H ×8 at 0.8119 0.6159 0.4764; neighbours 1 N at 1.03 Å
C ×4 at 0.0000 0.4918 0.2500; neighbours 3 O at 1.27–1.29 Å
C ×8 at 0.6142 0.5363 0.0886; neighbours 3 O at 1.26–1.30 Å
N ×8 at 0.8932 0.6714 0.4640; neighbours 4 H at 1.02 Å
N ×8 at 0.3234 0.3327 0.1510; neighbours 4 H at 1.02 Å
O ×8 at 0.6669 0.5302 0.5187; neighbours 1 C at 1.26 Å
O ×4 at 0.0000 0.6268 0.2500; neighbours 1 C at 1.27 Å
O ×8 at 0.1001 0.1738 0.0862; neighbours 1 C at 1.30 Å, 1 Pu at 2.43 Å
O ×8 at 0.5692 0.5275 0.6667; neighbours 1 C at 1.29 Å, 1 Pu at 2.43 Å
O ×8 at 0.0358 0.4186 0.1719; neighbours 1 C at 1.29 Å, 1 Pu at 2.42 Å
O ×8 at 0.1557 0.1903 0.3202; neighbours 1 Pu at 1.77 Å
Volume 309.8 Å³ per formula unit, formation energy -3719 kJ/mol

Mg2Si
Space group P1 (No. 1), 12 atoms in the conventional cell
Cell: a = 5.911 Å, b = 6.658 Å, c = 6.856 Å, α = 73.20 °, β = 68.34 °, γ = 74.55 °
Mg ×1 at 0.8811 0.8087 0.1047; neighbours 4 Si at 2.67–3.08 Å, 6 Mg at 2.82–3.30 Å
Mg ×1 at 0.9329 0.2219 0.1887; neighbours 2 Si at 2.79–2.85 Å, 8 Mg at 2.96–3.30 Å
Mg ×1 at 0.4358 0.1433 0.2206; neighbours 3 Si at 2.72–2.93 Å, 7 Mg at 2.96–3.32 Å
Mg ×1 at 0.2898 0.5252 0.8520; neighbours 7 Mg at 2.87–3.21 Å, 3 Si at 2.88–3.11 Å
Mg ×1 at 0.0536 0.9043 0.5749; neighbours 4 Si at 2.79–3.10 Å, 8 Mg at 3.00–3.51 Å
Mg ×1 at 0.0321 0.4558 0.4689; neighbours 5 Si at 2.73–3.12 Å, 6 Mg at 3.02–3.51 Å
Mg ×1 at 0.7310 0.5951 0.8864; neighbours 3 Si at 2.67–2.76 Å, 7 Mg at 2.82–3.37 Å
Mg ×1 at 0.3933 0.0827 0.7716; neighbours 3 Si at 2.69–2.98 Å, 5 Mg at 3.01–3.38 Å
Si ×1 at 0.5224 0.5037 0.4046; neighbours 2 Si at 2.44–2.52 Å, 5 Mg at 2.85–3.12 Å
Si ×1 at 0.6059 0.7975 0.5178; neighbours 1 Si at 2.52 Å, 8 Mg at 2.69–3.10 Å
Si ×1 at 0.3126 0.7678 0.1673; neighbours 1 Si at 2.44 Å, 7 Mg at 2.67–3.11 Å
Si ×1 at 0.8094 0.1943 0.8425; neighbours 7 Mg at 2.67–2.98 Å
Volume 59.0 Å³ per formula unit, formation energy 16 kJ/mol